Crystal structures (computed, from a machine-learned potential, ±0.03 eV/atom)

CdGa2Se2S2
Space group C2 (No. 5), 14 atoms in the conventional cell
Cell: a = 7.876 Å, b = 10.424 Å, c = 5.576 Å, β = 133.83 °
Cd ×2 at 0.5000 0.5047 0.0000; neighbours 2 S at 2.53 Å, 2 Se at 2.62 Å
Ga ×2 at 0.0000 0.7467 0.5000; neighbours 2 S at 2.29 Å, 2 Se at 2.40 Å
Ga ×2 at 0.0000 0.5036 0.0000; neighbours 2 S at 2.29 Å, 2 Se at 2.40 Å
Se ×4 at 0.2799 0.8605 0.5315; neighbours 2 Ga at 2.40 Å, 1 Cd at 2.62 Å
S ×4 at 0.7728 0.6370 0.0068; neighbours 2 Ga at 2.29 Å, 1 Cd at 2.53 Å
Volume 165.1 Å³ per formula unit, formation energy -0.826 eV/atom

---

MgFe2O4
Space group P1 (No. 1), 70 atoms in the conventional cell
Cell: a = 5.897 Å, b = 5.898 Å, c = 24.327 Å, α = 83.14 °, β = 83.15 °, γ = 60.07 °
Mg: neighbours 4 to 6 O at 1.94–2.09 Å
Fe: neighbours 4 to 6 O at 1.87–2.07 Å
O: neighbours 1 to 4 Fe at 1.87–2.07 Å, 0 to 3 Mg at 1.94–2.09 Å
Volume 72.6 Å³ per formula unit, formation energy -2.125 eV/atom

---

Cu4La4SeS3O4
Space group P4mm (No. 99), 16 atoms in the conventional cell
Cell: a = 5.645 Å, c = 8.515 Å
La ×1 at 0.0000 0.0000 0.8492; neighbours 4 O at 2.36 Å, 4 S at 3.23 Å
La ×1 at 0.5000 0.5000 0.8507; neighbours 4 O at 2.35 Å, 4 S at 3.24 Å
La ×2 at 0.5000 0.0000 0.1433; neighbours 4 O at 2.35 Å, 2 S at 3.25 Å, 2 Se at 3.26 Å
Cu ×4 at 0.7415 0.2585 0.5043; neighbours 3 S at 2.41 Å, 1 Se at 2.51 Å
Se ×1 at 0.0000 0.0000 0.3356; neighbours 4 Cu at 2.51 Å, 4 La at 3.26 Å
S ×1 at 0.5000 0.5000 0.3334; neighbours 4 Cu at 2.42 Å, 4 La at 3.25 Å
S ×2 at 0.5000 0.0000 0.6637; neighbours 4 Cu at 2.41 Å, 4 La at 3.23 Å
O ×4 at 0.7500 0.2500 0.9967; neighbours 4 La at 2.35 Å
Volume 271.3 Å³ per formula unit, formation energy -2.312 eV/atom

---

RuCl3
Space group P3_112 (No. 151), 24 atoms in the conventional cell
Cell: a = 5.931 Å, c = 17.041 Å
Ru ×3 at 0.5565 0.1130 0.1667; neighbours 6 Cl at 2.35 Å
Ru ×3 at 0.2226 0.4452 0.1667; neighbours 6 Cl at 2.35 Å
Cl ×6 at 0.5443 0.7652 0.7555; neighbours 2 Ru at 2.35 Å
Cl ×6 at 0.8891 0.7640 0.9120; neighbours 2 Ru at 2.36 Å
Cl ×6 at 0.5438 0.1100 0.9115; neighbours 2 Ru at 2.35 Å
Volume 86.5 Å³ per formula unit, formation energy -0.648 eV/atom

---

Li9Co5Mn2O16
Space group C2/m (No. 12), 64 atoms in the conventional cell
Cell: a = 9.708 Å, b = 5.619 Å, c = 9.934 Å, β = 109.14 °
Li ×8 at 0.0042 0.7389 0.7664; neighbours 6 O at 1.96–2.24 Å
Li ×4 at 0.2450 0.0000 0.2370; neighbours 6 O at 1.93–2.19 Å
Li ×4 at 0.7370 0.0000 0.2319; neighbours 6 O at 1.98–2.24 Å
Li ×2 at 0.5000 0.0000 0.0000; neighbours 6 O at 2.00 Å
Mn ×2 at 0.0000 0.0000 0.0000; neighbours 6 O at 1.90–1.92 Å
Mn ×2 at 0.5000 0.0000 0.5000; neighbours 6 O at 1.90 Å
Co ×4 at 0.7500 0.7500 0.5000; neighbours 6 O at 1.90–1.92 Å
Co ×4 at 0.7500 0.7500 0.0000; neighbours 6 O at 1.91–1.93 Å
Co ×2 at 0.5000 0.5000 0.5000; neighbours 6 O at 1.90 Å
O ×4 at 0.6293 0.5000 0.8895; neighbours 1 Mn at 1.92 Å, 2 Co at 1.93 Å, 3 Li at 2.04 Å
O ×8 at 0.8811 0.7487 0.3919; neighbours 1 Mn at 1.90 Å, 2 Co at 1.91 Å, 3 Li at 2.18–2.24 Å
O ×4 at 0.1361 0.5000 0.8854; neighbours 2 Co at 1.91 Å, 4 Li at 1.93–2.01 Å
O ×8 at 0.8770 0.7627 0.8858; neighbours 1 Mn at 1.90 Å, 4 Li at 1.93–2.00 Å, 1 Co at 1.93 Å
O ×4 at 0.6309 0.5000 0.3936; neighbours 3 Co at 1.90 Å, 3 Li at 2.19–2.24 Å
O ×4 at 0.6292 0.0000 0.3908; neighbours 1 Mn at 1.91 Å, 2 Co at 1.92 Å, 3 Li at 2.14–2.16 Å
Volume 255.9 Å³ per formula unit, formation energy -1.895 eV/atom

---

MgCo2P2O10
Space group Fdd2 (No. 43), 120 atoms in the conventional cell
Cell: a = 6.835 Å, b = 10.845 Å, c = 15.547 Å
Mg ×8 at 0.7500 0.7500 0.2702; neighbours 6 O at 2.15–2.32 Å
Co ×16 at 0.1273 0.8766 0.3749; neighbours 6 O at 1.76–1.95 Å
P ×8 at 0.0000 0.0000 0.2105; neighbours 4 O at 1.53 Å
P ×8 at 0.7500 0.7500 0.0386; neighbours 4 O at 1.52–1.55 Å
O ×16 at 0.3207 0.9937 0.3463; neighbours 1 P at 1.52 Å, 1 Co at 1.89 Å
O ×8 at 0.5000 0.0000 0.0773; neighbours 2 Co at 1.77 Å
O ×16 at 0.7722 0.1361 0.0179; neighbours 1 P at 1.53 Å, 1 Co at 1.95 Å, 1 Mg at 2.15 Å
O ×16 at 0.4734 0.1156 0.2312; neighbours 1 P at 1.55 Å, 1 Co at 1.95 Å, 1 Mg at 2.20 Å
O ×8 at 0.7500 0.2500 0.1729; neighbours 2 Co at 1.76 Å
O ×16 at 0.9233 0.7600 0.3985; neighbours 1 P at 1.53 Å, 1 Co at 1.92 Å, 1 Mg at 2.32 Å
Volume 144.1 Å³ per formula unit, formation energy -1.901 eV/atom